Crystal structures (calculated, ±5 kJ/mol per atom)

LiBaMg14
Space group Amm2 (No. 38), 32 atoms in the conventional cell
Cell: a = 10.601 Å, b = 6.348 Å, c = 11.802 Å
Ba ×2 at 0.5000 0.0000 0.6898; neighbours 2 Li at 3.20 Å, 14 Mg at 3.30–4.33 Å
Li ×2 at 0.5000 0.5000 0.6558; neighbours 8 Mg at 3.05–3.34 Å, 2 Ba at 3.20 Å
Mg ×2 at 0.0000 0.5000 0.6657; neighbours 12 Mg at 3.16–3.38 Å
Mg ×2 at 0.0000 0.0000 0.6653; neighbours 12 Mg at 3.15–3.36 Å
Mg ×4 at 0.5000 0.7505 0.4352; neighbours 1 Li at 3.05 Å, 8 Mg at 3.17–3.49 Å, 2 Ba at 3.30–3.40 Å
Mg ×4 at 0.0000 0.7556 0.4145; neighbours 12 Mg at 3.07–3.39 Å
Mg ×8 at 0.2376 0.7477 0.5735; neighbours 10 Mg at 3.14–3.48 Å, 1 Li at 3.34 Å, 1 Ba at 3.49 Å
Mg ×4 at 0.2645 0.0000 0.3216; neighbours 1 Li at 3.17 Å, 11 Mg at 3.20–3.39 Å, 2 Ba at 4.33 Å
Mg ×4 at 0.2294 0.5000 0.3353; neighbours 11 Mg at 3.07–3.49 Å, 1 Ba at 3.34 Å
Volume 397.1 Å³ per formula unit, formation energy 94 kJ/mol

YHO2
Space group Pmn2_1 (No. 31), 8 atoms in the conventional cell
Cell: a = 3.485 Å, b = 4.834 Å, c = 5.438 Å
Y ×2 at 0.0000 0.7189 0.9861; neighbours 6 O at 2.20–2.38 Å
H ×2 at 0.5000 0.1793 0.9603; neighbours 1 O at 0.99 Å
O ×2 at 0.5000 0.0135 0.8524; neighbours 1 H at 0.99 Å, 3 Y at 2.36 Å
O ×2 at 0.0000 0.5174 0.6240; neighbours 3 Y at 2.20–2.21 Å
Volume 45.8 Å³ per formula unit, formation energy -1130 kJ/mol

XeO2F2
Space group Cmcm (No. 63), 20 atoms in the conventional cell
Cell: a = 6.237 Å, b = 6.359 Å, c = 8.156 Å
Xe ×4 at 0.5000 0.2252 0.7500; neighbours 2 O at 1.74 Å, 2 F at 1.92 Å
O ×8 at 0.7229 0.0619 0.7500; neighbours 1 Xe at 1.74 Å
F ×8 at 0.5000 0.7618 0.4852; neighbours 1 Xe at 1.92 Å
Volume 80.9 Å³ per formula unit, formation energy 123 kJ/mol

V2UO8
Space group P2_1/c (No. 14), 44 atoms in the conventional cell
Cell: a = 6.494 Å, b = 7.074 Å, c = 12.443 Å, β = 119.05 °
U ×4 at 0.5772 0.2633 0.7265; neighbours 8 O at 1.93–2.57 Å
V ×4 at 0.7775 0.8061 0.1077; neighbours 5 O at 1.62–2.02 Å
V ×4 at 0.1172 0.6949 0.9217; neighbours 6 O at 1.64–2.28 Å
O ×4 at 0.1581 0.2023 0.6076; neighbours 1 V at 1.64 Å, 1 U at 2.42 Å
O ×4 at 0.1729 0.0332 0.4221; neighbours 2 V at 1.65–2.02 Å
O ×4 at 0.0639 0.7522 0.7603; neighbours 2 V at 1.91–1.95 Å, 1 U at 2.26 Å
O ×4 at 0.1336 0.0120 0.9377; neighbours 2 V at 1.62–2.25 Å
O ×4 at 0.3870 0.4826 0.7675; neighbours 2 U at 2.00–2.19 Å
O ×4 at 0.4855 0.7590 0.9509; neighbours 2 V at 1.98–2.28 Å, 1 U at 2.04 Å
O ×4 at 0.2419 0.7742 0.5967; neighbours 1 U at 1.93 Å, 1 V at 1.93 Å
O ×4 at 0.3579 0.4073 0.3230; neighbours 1 V at 1.66 Å, 2 U at 2.50–2.57 Å
Volume 124.9 Å³ per formula unit, formation energy -2726 kJ/mol

NdEr3
Space group Pm-3m (No. 221), 4 atoms in the conventional cell
Cell: a = 4.969 Å
Nd ×1 at 0.5000 0.5000 0.5000; neighbours 12 Er at 3.51 Å, 6 Nd at 4.97 Å
Er ×3 at 0.5000 0.0000 0.0000; neighbours 4 Nd at 3.51 Å, 8 Er at 3.51 Å
Volume 122.7 Å³ per formula unit, formation energy 13 kJ/mol

Sm3Ru4Ge13
Space group Pm-3n (No. 223), 40 atoms in the conventional cell
Cell: a = 8.982 Å
Sm ×6 at 0.0000 0.5000 0.2500; neighbours 12 Ge at 3.17–3.20 Å, 4 Ru at 3.18 Å, 2 Sm at 4.49 Å
Ge ×2 at 0.0000 0.0000 0.0000
Ge ×24 at 0.1469 0.7019 0.0000; neighbours 2 Ru at 2.47 Å, 1 Ge at 2.64 Å, 3 Sm at 3.17–3.20 Å
Ru ×8 at 0.2500 0.7500 0.2500; neighbours 6 Ge at 2.47 Å, 3 Sm at 3.18 Å
Volume 362.3 Å³ per formula unit, formation energy -921 kJ/mol